## Relaxed crystal structures (computed, ±5 kJ/mol per atom)

### Li9Co5Mn2O16
Space group Cm (No. 8), 64 atoms in the conventional cell
Cell: a = 9.896 Å, b = 5.625 Å, c = 9.363 Å, β = 100.97 °
Li ×2 at 0.4977 0.0000 0.0086
Li ×2 at 0.4980 0.5000 0.0008
Li ×4 at 0.1253 0.2552 0.2650
Li ×2 at 0.2551 0.0000 0.4882
Li ×2 at 0.2496 0.5000 0.4921
Li ×4 at 0.3758 0.7480 0.7379
Li ×2 at 0.3782 0.0000 0.2591
Mn ×4 at 0.2518 0.2476 0.0036
Co ×2 at 0.3737 0.5000 0.2519
Co ×4 at 0.4999 0.7512 0.4982
Co ×2 at 0.1250 0.0000 0.7490
Co ×2 at 0.1246 0.5000 0.7483
O ×2 at 0.3023 0.0000 0.8833
O ×2 at 0.2992 0.5000 0.8802
O ×4 at 0.4223 0.7405 0.1193
O ×2 at 0.0479 0.0000 0.3787
O ×2 at 0.0581 0.5000 0.3877
O ×4 at 0.1755 0.7515 0.6331
O ×2 at 0.1960 0.5000 0.1177
O ×2 at 0.1904 0.0000 0.1090
O ×4 at 0.3244 0.2625 0.3750
O ×2 at 0.4518 0.0000 0.6198
O ×2 at 0.4531 0.5000 0.6224
O ×4 at 0.0748 0.2519 0.8695
Volume 255.8 Å³ per formula unit, formation energy −5857 kJ/mol

---

### Mg14SiC
Space group Amm2 (No. 38), 32 atoms in the conventional cell
Cell: a = 8.711 Å, b = 7.563 Å, c = 9.982 Å
Mg ×2 at 0.0000 0.5000 0.6033
Mg ×2 at 0.0000 0.0000 0.5714
Mg ×4 at 0.5000 0.2794 0.8654
Mg ×4 at 0.0000 0.2030 0.8322
Mg ×8 at 0.3184 0.3103 0.1311
Mg ×4 at 0.2276 0.5000 0.8412
Mg ×4 at 0.2947 0.0000 0.9118
Si ×2 at 0.5000 0.5000 0.6427
C ×2 at 0.5000 0.0000 0.7571
Volume 328.8 Å³ per formula unit, formation energy 214 kJ/mol

---

### Sm2IrCu
Space group Fm-3m (No. 225), 16 atoms in the conventional cell
Cell: a = 6.937 Å
Sm ×8 at 0.7500 0.7500 0.7500
Cu ×4 at 0.0000 0.0000 0.0000
Ir ×4 at 0.5000 0.0000 0.0000
Volume 83.5 Å³ per formula unit, formation energy −193 kJ/mol
Same arrangement of atoms: LiPr2Ru, La2IrAg, Pm2CoNi